# Crystal structures (computed, machine-learned potential, ±0.05 eV/atom)

C3N
Space group R-3m (No. 166), 12 atoms in the conventional cell
Cell: a = 5.776 Å, c = 5.000 Å
C ×3 at 0.0000 0.0000 0.5000; neighbours 2 C at 1.27 Å
C ×6 at 0.0000 0.0000 0.7548; neighbours 1 N at 1.23 Å, 1 C at 1.27 Å
N ×3 at 0.0000 0.0000 0.0000; neighbours 2 C at 1.23 Å
Volume 48.1 Å³ per formula unit, formation energy 1.116 eV/atom

Si3N4
Space group P1 (No. 1), 105 atoms in the conventional cell
Cell: a = 10.236 Å, b = 10.543 Å, c = 10.842 Å, α = 88.26 °, β = 87.78 °, γ = 85.02 °
Si: neighbours 2 to 5 N at 1.62–2.11 Å, 0 to 3 Si at 2.23–2.66 Å
N: neighbours 0 to 4 Si at 1.62–2.11 Å, 0 to 1 N at 1.10–1.54 Å
Volume 77.6 Å³ per formula unit, formation energy -0.665 eV/atom

ZnMo2O12
Space group P1 (No. 1), 60 atoms in the conventional cell
Cell: a = 6.173 Å, b = 7.929 Å, c = 19.827 Å, α = 90.03 °, β = 90.07 °, γ = 99.81 °
Zn ×1 at 0.1359 0.5992 0.4992; neighbours 4 O at 1.96–2.03 Å
Zn ×1 at 0.5795 0.9800 0.0330; neighbours 4 O at 1.89–2.20 Å
Zn ×1 at 0.5811 0.4807 0.4670; neighbours 4 O at 1.89–2.19 Å
Zn ×1 at 0.1342 0.0984 0.0008; neighbours 4 O at 1.96–2.03 Å
Mo ×1 at 0.0990 0.1663 0.5701; neighbours 6 O at 1.67–2.59 Å
Mo ×1 at 0.8819 0.3749 0.0607; neighbours 6 O at 1.67–2.40 Å
Mo ×1 at 0.8833 0.8756 0.4393; neighbours 6 O at 1.67–2.40 Å
Mo ×1 at 0.0964 0.6651 0.9299; neighbours 6 O at 1.67–2.59 Å
Mo ×1 at 0.5722 0.9398 0.5751; neighbours 6 O at 1.68–2.39 Å
Mo ×1 at 0.3604 0.5460 0.0776; neighbours 6 O at 1.67–2.49 Å
Mo ×1 at 0.3617 0.0466 0.4224; neighbours 6 O at 1.67–2.49 Å
Mo ×1 at 0.5695 0.4386 0.9249; neighbours 6 O at 1.68–2.39 Å
O ×1 at 0.1704 0.3800 0.5444; neighbours 1 Mo at 1.75 Å, 1 Zn at 2.00 Å
O ×1 at 0.8337 0.1506 0.0258; neighbours 1 Mo at 1.88 Å, 2 Zn at 1.89–2.03 Å
O ×1 at 0.8352 0.6515 0.4742; neighbours 1 Mo at 1.88 Å, 2 Zn at 1.89–2.03 Å
O ×1 at 0.1681 0.8788 0.9556; neighbours 1 Mo at 1.75 Å, 1 Zn at 2.00 Å
O ×1 at 0.3469 0.0687 0.5473; neighbours 3 Mo at 1.88–2.49 Å
O ×1 at 0.6081 0.4418 0.0401; neighbours 3 Mo at 1.90–2.30 Å
O ×1 at 0.6097 0.9426 0.4599; neighbours 3 Mo at 1.90–2.30 Å
O ×1 at 0.3445 0.5677 0.9527; neighbours 3 Mo at 1.88–2.49 Å
O ×1 at 0.8823 0.9504 0.5563; neighbours 3 Mo at 1.94–2.40 Å
O ×1 at 0.0672 0.6007 0.0581; neighbours 3 Mo at 1.95–2.59 Å
O ×1 at 0.0687 0.1014 0.4419; neighbours 3 Mo at 1.95–2.59 Å
O ×1 at 0.8797 0.4493 0.9437; neighbours 3 Mo at 1.94–2.40 Å
O ×1 at 0.7714 0.2224 0.5567; neighbours 1 O at 1.31 Å, 2 Mo at 2.16–2.39 Å
O ×1 at 0.1841 0.3306 0.0444; neighbours 2 Mo at 1.97 Å, 1 Zn at 2.01 Å
O ×1 at 0.1856 0.8313 0.4557; neighbours 2 Mo at 1.98 Å, 1 Zn at 2.01 Å
O ×1 at 0.7688 0.7211 0.9433; neighbours 1 O at 1.31 Å, 2 Mo at 2.16–2.39 Å
O ×1 at 0.1046 0.1751 0.6541; neighbours 1 Mo at 1.67 Å
O ×1 at 0.8508 0.3496 0.1438; neighbours 1 Mo at 1.67 Å
O ×1 at 0.8516 0.8500 0.3562; neighbours 1 Mo at 1.67 Å
O ×1 at 0.1012 0.6736 0.8459; neighbours 1 Mo at 1.67 Å
O ×1 at 0.5777 0.9765 0.6585; neighbours 1 Mo at 1.68 Å
O ×1 at 0.3677 0.5052 0.1601; neighbours 1 Mo at 1.67 Å
O ×1 at 0.3683 0.0055 0.3399; neighbours 1 Mo at 1.67 Å
O ×1 at 0.5742 0.4749 0.8415; neighbours 1 Mo at 1.68 Å
O ×1 at 0.4420 0.7312 0.5655; neighbours 1 Mo at 1.72 Å
O ×1 at 0.5116 0.7536 0.0692; neighbours 1 Mo at 1.76 Å, 1 Zn at 1.91 Å
O ×1 at 0.5129 0.2543 0.4308; neighbours 1 Mo at 1.76 Å, 1 Zn at 1.91 Å
O ×1 at 0.4393 0.2301 0.9346; neighbours 1 Mo at 1.72 Å
O ×1 at 0.4973 0.4558 0.6870; neighbours 1 O at 1.21 Å
O ×1 at 0.6887 0.9865 0.1894; neighbours 1 O at 1.21 Å
O ×1 at 0.6888 0.4867 0.3105; neighbours 1 O at 1.21 Å
O ×1 at 0.4941 0.9539 0.8128; neighbours 1 O at 1.21 Å
O ×1 at 0.7375 0.3806 0.5543; neighbours 1 O at 1.31 Å, 1 Zn at 2.19 Å
O ×1 at 0.3237 0.0413 0.0735; neighbours 2 Zn at 1.91–1.96 Å
O ×1 at 0.3251 0.5419 0.4265; neighbours 2 Zn at 1.91–1.96 Å
O ×1 at 0.7348 0.8793 0.9457; neighbours 1 O at 1.31 Å, 1 Zn at 2.20 Å
O ×1 at 0.0012 0.6486 0.6507; neighbours 1 O at 1.21 Å
O ×1 at 0.1299 0.8138 0.1988; neighbours 1 O at 1.21 Å
O ×1 at 0.1301 0.3140 0.3013; neighbours 1 O at 1.21 Å
O ×1 at 0.9976 0.1473 0.8494; neighbours 1 O at 1.21 Å
O ×1 at 0.4873 0.5988 0.7062; neighbours 1 O at 1.21 Å
O ×1 at 0.6356 0.8526 0.2188; neighbours 1 O at 1.21 Å
O ×1 at 0.6355 0.3526 0.2812; neighbours 1 O at 1.21 Å
O ×1 at 0.4821 0.0965 0.7937; neighbours 1 O at 1.21 Å
O ×1 at 0.0614 0.7726 0.6856; neighbours 1 O at 1.21 Å
O ×1 at 0.1055 0.7133 0.2451; neighbours 1 O at 1.21 Å
O ×1 at 0.1052 0.2134 0.2551; neighbours 1 O at 1.21 Å
O ×1 at 0.0576 0.2709 0.8144; neighbours 1 O at 1.21 Å
Volume 239.0 Å³ per formula unit, formation energy -1.142 eV/atom

K2NaVOF5
Space group I4mm (No. 107), 20 atoms in the conventional cell
Cell: a = 5.834 Å, c = 8.164 Å
K ×4 at 0.0000 0.5000 0.2563; neighbours 10 F at 2.83–2.98 Å, 2 O at 2.93 Å
Na ×2 at 0.0000 0.0000 0.5058; neighbours 5 F at 2.17–2.21 Å, 1 O at 2.35 Å
V ×2 at 0.5000 0.5000 0.5181; neighbours 1 O at 1.63 Å, 5 F at 1.93–2.01 Å
O ×2 at 0.5000 0.5000 0.7181; neighbours 1 V at 1.63 Å, 1 Na at 2.35 Å, 4 K at 2.93 Å
F ×2 at 0.0000 0.0000 0.7722; neighbours 1 V at 2.01 Å, 1 Na at 2.17 Å, 4 K at 2.92 Å
F ×8 at 0.2327 0.2327 0.9932; neighbours 1 V at 1.93 Å, 1 Na at 2.21 Å, 4 K at 2.83–2.98 Å
Volume 138.9 Å³ per formula unit, formation energy -3.063 eV/atom
Same arrangement of atoms: K2NaTiOF5, Cs2RbZrOF5